## Crystal structures of LiMg14BiO16 (computed, ±20 kJ/mol)

1) P4/mmm, 313.1 Å³ per formula unit, energy above the lowest 5.6 kJ/mol; a = 8.542 Å, c = 4.290 Å
   Li: 6 O at 2.15–2.19 Å
   Mg: 6 O at 1.99–2.28 Å
   Bi: 6 O at 2.15–2.27 Å
   O: 4 to 6 Mg at 1.99–2.28 Å, 0 to 2 Li at 2.15–2.19 Å, 0 to 2 Bi at 2.15–2.27 Å
2) Pmmm, 312.2 Å³ per formula unit, energy above the lowest 0.0 kJ/mol; a = 4.290 Å, b = 8.528 Å, c = 8.535 Å
   Li: 6 O at 2.00–2.24 Å
   Mg: 6 O at 1.94–2.32 Å
   Bi: 6 O at 2.14–2.29 Å
   O: 4 to 6 Mg at 1.94–2.32 Å, 0 to 2 Li at 2.00–2.24 Å, 0 to 2 Bi at 2.14–2.29 Å